Relaxed crystal structures (computed, from a machine-learned potential, ±5 kJ/mol per atom)

### Pb7GeN6
Space group Pbcn (No. 60), 56 atoms in the conventional cell
Cell: a = 12.229 Å, b = 7.099 Å, c = 12.494 Å
Ge ×4 at 0.0000 0.3504 0.7500; neighbours 4 N at 1.88–1.90 Å
Pb ×8 at 0.0102 0.2575 0.0163; neighbours 3 N at 2.33–2.41 Å
Pb ×8 at 0.2222 0.3135 0.6293; neighbours 3 N at 2.27–2.44 Å
Pb ×8 at 0.2644 0.0461 0.8637; neighbours 3 N at 2.36–2.39 Å
Pb ×4 at 0.0000 0.9256 0.7500; neighbours 2 N at 2.24 Å
N ×8 at 0.1134 0.1708 0.7684; neighbours 1 Ge at 1.90 Å, 3 Pb at 2.24–2.41 Å
N ×8 at 0.1772 0.1946 0.4666; neighbours 4 Pb at 2.27–2.39 Å
N ×8 at 0.4575 0.9617 0.6203; neighbours 1 Ge at 1.88 Å, 3 Pb at 2.33–2.44 Å
Volume 271.2 Å³ per formula unit, formation energy 805 kJ/mol

### BaRe2H2O9
Space group P-1 (No. 2), 56 atoms in the conventional cell
Cell: a = 7.257 Å, b = 7.417 Å, c = 15.389 Å, α = 90.25 °, β = 95.57 °, γ = 91.20 °
Ba ×2 at 0.7261 0.6689 0.8615; neighbours 10 O at 2.69–3.06 Å
Ba ×2 at 0.2788 0.6963 0.6379; neighbours 10 O at 2.73–3.35 Å
Re ×2 at 0.2305 0.3672 0.8554; neighbours 4 O at 1.72–1.74 Å
Re ×2 at 0.8163 0.3467 0.6492; neighbours 4 O at 1.72–1.74 Å
Re ×2 at 0.7394 0.1918 0.9861; neighbours 4 O at 1.73 Å
Re ×2 at 0.2667 0.2059 0.5054; neighbours 4 O at 1.73 Å
H ×2 at 0.4410 0.9900 0.7913; neighbours 1 O at 0.97 Å
H ×2 at 0.5896 0.9965 0.7264; neighbours 1 O at 0.97 Å
H ×2 at 0.9373 0.9351 0.7222; neighbours 1 O at 0.97 Å
H ×2 at 0.0938 0.9337 0.7939; neighbours 1 O at 0.97 Å
O ×2 at 0.2999 0.3921 0.9650; neighbours 1 Re at 1.72 Å, 1 Ba at 2.73 Å
O ×2 at 0.9977 0.4123 0.8396; neighbours 1 Re at 1.72 Å, 1 Ba at 2.81 Å
O ×2 at 0.2598 0.1463 0.8231; neighbours 1 Re at 1.73 Å
O ×2 at 0.3543 0.5221 0.7976; neighbours 1 Re at 1.74 Å, 2 Ba at 2.79–2.96 Å
O ×2 at 0.7458 0.3218 0.5399; neighbours 1 Re at 1.72 Å, 1 Ba at 2.73 Å
O ×2 at 0.0515 0.3953 0.6601; neighbours 1 Re at 1.73 Å, 1 Ba at 2.79 Å
O ×2 at 0.7783 0.1424 0.6996; neighbours 1 Re at 1.73 Å
O ×2 at 0.6943 0.5180 0.6938; neighbours 1 Re at 1.74 Å, 2 Ba at 2.80–3.35 Å
O ×2 at 0.5832 0.1675 0.0634; neighbours 1 Re at 1.73 Å, 1 Ba at 2.91 Å
O ×2 at 0.9378 0.2973 0.0345; neighbours 1 Re at 1.73 Å, 1 Ba at 2.79 Å
O ×2 at 0.7975 0.9838 0.9474; neighbours 1 Re at 1.73 Å, 1 Ba at 2.69 Å
O ×2 at 0.6423 0.3169 0.8989; neighbours 1 Re at 1.73 Å, 1 Ba at 2.74 Å
O ×2 at 0.4196 0.1364 0.4332; neighbours 1 Re at 1.73 Å, 1 Ba at 2.81 Å
O ×2 at 0.0768 0.2954 0.4452; neighbours 1 Re at 1.73 Å, 1 Ba at 2.77 Å
O ×2 at 0.1969 0.0273 0.5673; neighbours 1 Re at 1.73 Å, 1 Ba at 2.74 Å
O ×2 at 0.3756 0.3701 0.5732; neighbours 1 Re at 1.73 Å, 1 Ba at 2.74 Å
O ×2 at 0.5112 0.9130 0.7558; neighbours 2 H at 0.97 Å, 2 Ba at 2.83 Å
O ×2 at 0.0150 0.8517 0.7568; neighbours 2 H at 0.97 Å, 2 Ba at 3.02–3.06 Å
Volume 206.0 Å³ per formula unit, formation energy -2534 kJ/mol